Crystal structures (computed, machine-learned potential, ±0.03 eV per atom)

LiWSbO7
Space group C2 (No. 5), 40 atoms in the conventional cell
Cell: a = 12.355 Å, b = 7.474 Å, c = 7.201 Å, β = 125.59 °
Li ×4 at 0.7462 0.7340 0.5936; neighbours 4 O at 1.96–2.07 Å
Sb ×2 at 0.5000 0.0052 0.0000; neighbours 6 O at 1.95–1.97 Å
Sb ×2 at 0.0000 0.4900 0.5000; neighbours 6 O at 1.94–1.98 Å
W ×4 at 0.7380 0.2836 0.9791; neighbours 6 O at 1.75–2.24 Å
O ×4 at 0.6954 0.4808 0.4508; neighbours 2 Li at 2.07 Å
O ×4 at 0.6231 0.1843 0.6942; neighbours 1 W at 1.84 Å, 1 Sb at 1.98 Å
O ×4 at 0.6324 0.1877 0.0774; neighbours 1 Sb at 1.95 Å, 1 W at 1.95 Å, 1 Li at 1.96 Å
O ×4 at 0.8179 0.0047 0.0708; neighbours 2 W at 1.75–2.24 Å
O ×4 at 0.1267 0.3159 0.0571; neighbours 1 W at 1.85 Å, 1 Sb at 1.97 Å
O ×4 at 0.1347 0.3119 0.6902; neighbours 1 Sb at 1.94 Å, 1 W at 1.96 Å, 1 Li at 1.96 Å
O ×4 at 0.9221 0.4998 0.6721; neighbours 2 Sb at 1.96 Å
Volume 135.2 Å³ per formula unit, formation energy -15.57 eV per formula unit

LiZnSb4O8
Space group P1 (No. 1), 14 atoms in the conventional cell
Cell: a = 3.605 Å, b = 7.539 Å, c = 8.526 Å, α = 65.61 °, β = 78.46 °, γ = 84.60 °
Li ×1 at 0.9661 0.9681 0.4727; neighbours 3 O at 1.89–1.97 Å
Zn ×1 at 0.3346 0.7475 0.1777; neighbours 5 O at 1.96–2.16 Å
Sb ×1 at 0.3558 0.2259 0.5369; neighbours 4 O at 1.99–2.35 Å
Sb ×1 at 0.7822 0.1365 0.1271; neighbours 4 O at 2.07–2.15 Å
Sb ×1 at 0.9512 0.7540 0.8705; neighbours 5 O at 1.96–2.33 Å
Sb ×1 at 0.5804 0.6061 0.5602; neighbours 3 O at 1.95–2.05 Å
O ×1 at 0.0890 0.5939 0.7237; neighbours 2 Sb at 2.01–2.04 Å
O ×1 at 0.6406 0.9305 0.6990; neighbours 1 Li at 1.97 Å, 2 Sb at 1.98–2.35 Å
O ×1 at 0.2625 0.9971 0.2437; neighbours 1 Li at 1.96 Å, 2 Sb at 2.09–2.14 Å, 1 Zn at 2.16 Å
O ×1 at 0.7381 0.2057 0.3417; neighbours 1 Li at 1.89 Å, 2 Sb at 1.99–2.07 Å
O ×1 at 0.6471 0.3244 0.6607; neighbours 2 Sb at 1.95–2.00 Å
O ×1 at 0.8613 0.8746 0.0812; neighbours 2 Zn at 2.03–2.07 Å, 2 Sb at 2.15–2.28 Å
O ×1 at 0.2961 0.5328 0.4104; neighbours 1 Zn at 1.96 Å, 2 Sb at 2.05–2.12 Å
O ×1 at 0.4752 0.6201 0.0034; neighbours 2 Sb at 1.96–2.33 Å, 1 Zn at 2.04 Å
Volume 206.7 Å³ per formula unit, formation energy -19.56 eV per formula unit

LiZnSb4O8
Space group P1 (No. 1), 14 atoms in the conventional cell
Cell: a = 3.710 Å, b = 7.514 Å, c = 8.448 Å, α = 66.18 °, β = 83.01 °, γ = 88.72 °
Li ×1 at 0.2061 0.9087 0.2383; neighbours 3 O at 1.79–2.03 Å
Zn ×1 at 0.6556 0.1989 0.1831; neighbours 4 O at 1.96–2.08 Å
Sb ×1 at 0.1309 0.2197 0.5186; neighbours 3 O at 1.98–2.16 Å
Sb ×1 at 0.7785 0.6230 0.1318; neighbours 3 O at 1.91–2.09 Å
Sb ×1 at 0.2867 0.3842 0.8508; neighbours 5 O at 2.00–2.10 Å
Sb ×1 at 0.6717 0.8128 0.5590; neighbours 3 O at 1.95–2.10 Å
O ×1 at 0.2496 0.6854 0.7274; neighbours 2 Sb at 1.95–2.08 Å
O ×1 at 0.7997 0.3619 0.7568; neighbours 2 Sb at 2.00–2.10 Å
O ×1 at 0.3710 0.6726 0.2673; neighbours 1 Li at 1.79 Å, 1 Sb at 1.91 Å
O ×1 at 0.8369 0.3501 0.3190; neighbours 2 Sb at 2.01–2.05 Å, 1 Zn at 2.08 Å
O ×1 at 0.7551 0.0127 0.6468; neighbours 2 Sb at 1.97 Å
O ×1 at 0.1201 0.1495 0.0723; neighbours 1 Li at 1.84 Å, 1 Zn at 1.96 Å, 1 Sb at 2.02 Å
O ×1 at 0.3469 0.0268 0.4008; neighbours 1 Zn at 2.00 Å, 1 Li at 2.03 Å, 2 Sb at 2.10–2.16 Å
O ×1 at 0.5086 0.4593 0.0307; neighbours 1 Zn at 1.97 Å, 2 Sb at 2.08 Å
Volume 213.7 Å³ per formula unit, formation energy -19.42 eV per formula unit

Li3Zn2SbO6
Space group C2/m (No. 12), 24 atoms in the conventional cell
Cell: a = 5.225 Å, b = 9.006 Å, c = 5.158 Å, β = 110.19 °
Li ×4 at 0.5000 0.6697 0.0000; neighbours 6 O at 2.13–2.22 Å
Li ×2 at 0.5000 0.0000 0.0000; neighbours 6 O at 2.12–2.28 Å
Zn ×4 at 0.5000 0.8335 0.5000; neighbours 6 O at 2.10–2.13 Å
Sb ×2 at 0.0000 0.0000 0.5000; neighbours 6 O at 1.98 Å
O ×8 at 0.7654 0.1571 0.2650; neighbours 1 Sb at 1.99 Å, 2 Zn at 2.11–2.13 Å, 3 Li at 2.12–2.22 Å
O ×4 at 0.7639 0.0000 0.7283; neighbours 1 Sb at 1.98 Å, 2 Zn at 2.10 Å, 3 Li at 2.15–2.28 Å
Volume 113.9 Å³ per formula unit, formation energy -24.12 eV per formula unit

LiScO2
Space group I4_1/amd (No. 141), 16 atoms in the conventional cell, origin choice 2
Cell: a = 4.170 Å, c = 9.247 Å
Li ×4 at 0.5000 0.7500 0.3750; neighbours 4 O at 2.09 Å
Sc ×4 at 0.0000 0.7500 0.6250; neighbours 6 O at 2.09–2.12 Å
O ×8 at 0.5000 0.7500 0.6462; neighbours 2 Li at 2.09 Å, 3 Sc at 2.09–2.12 Å
Volume 40.2 Å³ per formula unit, formation energy -13.45 eV per formula unit
Same arrangement of atoms: LiTmO2, LiErO2

LiScSi2O6
Space group P2_1/c (No. 14), 40 atoms in the conventional cell
Cell: a = 9.327 Å, b = 8.942 Å, c = 5.330 Å, β = 102.07 °
Li ×4 at 0.7482 0.0016 0.5091; neighbours 4 O at 2.04–2.08 Å
Sc ×4 at 0.7506 0.1445 0.0104; neighbours 6 O at 2.00–2.21 Å
Si ×4 at 0.0506 0.3361 0.2816; neighbours 4 O at 1.60–1.64 Å
Si ×4 at 0.5505 0.8365 0.7620; neighbours 4 O at 1.60–1.63 Å
O ×4 at 0.1026 0.2245 0.0758; neighbours 2 Si at 1.63 Å
O ×4 at 0.1252 0.4950 0.2597; neighbours 1 Si at 1.60 Å, 1 Sc at 2.01 Å, 1 Li at 2.04 Å
O ×4 at 0.3715 0.6681 0.2031; neighbours 1 Si at 1.63 Å, 1 Li at 2.05 Å, 2 Sc at 2.10–2.20 Å
O ×4 at 0.6195 0.4995 0.2833; neighbours 1 Si at 1.60 Å, 1 Sc at 2.00 Å, 1 Li at 2.08 Å
O ×4 at 0.6079 0.7440 0.0274; neighbours 2 Si at 1.63 Å
O ×4 at 0.8712 0.3342 0.2215; neighbours 1 Si at 1.64 Å, 1 Li at 2.05 Å, 2 Sc at 2.10–2.21 Å
Volume 108.7 Å³ per formula unit, formation energy -33.21 eV per formula unit

LiSc4Si4O14
Space group R3m (No. 160), 69 atoms in the conventional cell
Cell: a = 6.533 Å, c = 16.560 Å
Li ×3 at 0.0000 0.0000 0.7555; neighbours 7 O at 1.86–2.27 Å
Sc ×9 at 0.1796 0.3591 0.8452; neighbours 8 O at 2.03–2.68 Å
Sc ×3 at 0.0000 0.0000 0.9975; neighbours 8 O at 1.95–2.33 Å
Si ×9 at 0.4987 0.9974 0.9998; neighbours 6 O at 1.76–1.83 Å
Si ×3 at 0.6667 0.3333 0.8297; neighbours 6 O at 1.78–1.83 Å
O ×9 at 0.5986 0.7993 0.9775; neighbours 2 Si at 1.76 Å, 2 Sc at 2.20–2.30 Å
O ×9 at 0.9343 0.4671 0.8915; neighbours 2 Si at 1.83 Å, 2 Sc at 2.19 Å
O ×9 at 0.8009 0.1991 0.7734; neighbours 2 Si at 1.78–1.81 Å, 1 Li at 2.27 Å, 2 Sc at 2.46 Å
O ×9 at 0.1304 0.2608 0.6867; neighbours 2 Si at 1.76 Å, 1 Li at 1.86 Å, 2 Sc at 2.33–2.68 Å
O ×3 at 0.0000 0.0000 0.8726; neighbours 1 Li at 1.94 Å, 4 Sc at 2.07 Å
O ×3 at 0.3333 0.6667 0.7819; neighbours 4 Sc at 1.95–2.03 Å
Volume 204.0 Å³ per formula unit, formation energy -75.46 eV per formula unit
Same arrangement of atoms: CaSm4Mo4O14, LiIn4Ge4O14, MgSc4Si4O14

Li4SeO5
Space group C2/c (No. 15), 40 atoms in the conventional cell
Cell: a = 8.652 Å, b = 5.697 Å, c = 7.755 Å, β = 98.21 °
Li ×8 at 0.8016 0.1644 0.8537; neighbours 5 O at 1.93–2.04 Å
Li ×8 at 0.6070 0.1718 0.4428; neighbours 5 O at 1.93–2.13 Å
Se ×4 at 0.5000 0.3284 0.7500; neighbours 5 O at 1.70–1.78 Å
O ×8 at 0.8226 0.8286 0.8401; neighbours 1 Se at 1.78 Å, 4 Li at 1.93–2.13 Å
O ×4 at 0.5000 0.3725 0.2500; neighbours 1 Se at 1.70 Å, 4 Li at 2.00 Å
O ×8 at 0.4114 0.8211 0.0739; neighbours 1 Se at 1.70 Å, 4 Li at 2.00–2.10 Å
Volume 94.6 Å³ per formula unit, formation energy -18.38 eV per formula unit